# Li2FeW2O8 polymorphs (calculated, machine-learned potential, ±8 kJ/mol)

a) C2, 198.7 Å³ per formula unit, energy above the lowest 210.6 kJ/mol; a = 6.873 Å, b = 8.497 Å, c = 6.804 Å, β = 90.1 °
   Li (0.000, 0.739, 0.000): 4 O at 1.95–1.99 Å
   Li (0.500, 0.730, 0.500): 4 O at 1.91–1.97 Å
   Fe (0.000, 0.738, 0.500): 4 O at 2.00–2.02 Å
   W (0.743, 0.485, 0.241): 4 O at 1.74–1.83 Å
   O (0.755, 0.340, 0.439): 1 W at 1.83 Å, 1 Li at 1.97 Å, 1 Fe at 2.00 Å
   O (0.781, 0.883, 0.980): 1 W at 1.74 Å, 1 Li at 1.95 Å
   O (0.530, 0.592, 0.281): 1 W at 1.74 Å, 1 Li at 1.91 Å
   O (0.053, 0.621, 0.753): 1 W at 1.82 Å, 1 Li at 1.99 Å, 1 Fe at 2.02 Å
b) P-1, 135.4 Å³ per formula unit, energy above the lowest 0.0 kJ/mol; a = 4.899 Å, b = 5.611 Å, c = 5.873 Å, α = 109.9 °, β = 91.1 °, γ = 114.7 °
   Li (0.466, 0.926, 0.761): 6 O at 1.96–2.40 Å
   Fe (0.000, 0.000, 0.500): 6 O at 2.09–2.12 Å
   W (0.239, 0.469, 0.167): 6 O at 1.76–2.27 Å
   O (0.458, 0.274, 0.036): 2 W at 1.84–2.27 Å, 2 Li at 2.01–2.08 Å
   O (0.473, 0.247, 0.573): 1 W at 1.80 Å, 2 Li at 1.96–2.40 Å, 1 Fe at 2.09 Å
   O (0.047, 0.722, 0.170): 2 W at 2.00–2.06 Å, 1 Fe at 2.12 Å, 1 Li at 2.29 Å
   O (0.989, 0.251, 0.304): 1 W at 1.76 Å, 1 Li at 1.99 Å, 1 Fe at 2.12 Å